## Crystal structure (calculated, from a machine-learned potential, ±0.03 eV per atom)

Y2Zr2O7
Space group C2/m (No. 12), 22 atoms in the conventional cell
Cell: a = 6.916 Å, b = 9.393 Å, c = 5.542 Å, β = 99.54 °
Y ×4 at 0.5000 0.8084 0.5000; neighbours 6 O at 2.20–2.33 Å
Zr ×4 at 0.2577 0.0000 0.9013; neighbours 5 O at 1.95–2.31 Å
O ×8 at 0.2336 0.1748 0.7019; neighbours 1 Zr at 1.97 Å, 2 Y at 2.20–2.31 Å
O ×4 at 0.4427 0.0000 0.2317; neighbours 2 Zr at 2.05–2.31 Å, 2 Y at 2.33 Å
O ×2 at 0.0000 0.0000 0.0000; neighbours 2 Zr at 1.95 Å
Volume 177.5 Å³ per formula unit, formation energy -41.40 eV per formula unit

## Crystal structures (±0.03 eV/atom)

### Fe4OF7
Space group Cm (No. 8), 24 atoms in the conventional cell
Cell: a = 9.146 Å, b = 6.669 Å, c = 6.401 Å, β = 134.01 °
Fe ×2 at 0.2609 0.5000 0.7620
Fe ×2 at 0.7273 0.0000 0.2235
Fe ×2 at 0.2597 0.0000 0.0023
Fe ×2 at 0.7655 0.5000 0.5336
O ×2 at 0.9377 0.5000 0.9232
F ×2 at 0.9508 0.5000 0.4654
F ×4 at 0.2486 0.2965 0.9950
F ×4 at 0.7485 0.7984 0.4989
F ×2 at 0.5383 0.5000 0.5198
F ×2 at 0.5656 0.5000 0.0826
Volume 140.4 Å³ per formula unit, formation energy -2.341 eV/atom

---

### LiFeSi2O6
Space group C222 (No. 21), 20 atoms in the conventional cell
Cell: a = 5.305 Å, b = 9.289 Å, c = 5.498 Å
Li ×2 at 0.5000 0.0000 0.5000
Fe ×2 at 0.0000 0.0000 0.5000
Si ×4 at 0.2500 0.2500 0.1655
O ×8 at 0.7612 0.1071 0.6677
O ×4 at 0.0000 0.2585 0.0000
Volume 135.5 Å³ per formula unit, formation energy -2.676 eV/atom

---

### Hg2FeO3F5
Space group P1 (No. 1), 11 atoms in the conventional cell
Cell: a = 3.797 Å, b = 6.818 Å, c = 6.829 Å, α = 80.06 °, β = 85.56 °, γ = 84.69 °
Fe ×1 at 0.9839 0.9826 0.9828
Hg ×1 at 0.6687 0.1517 0.5008
Hg ×1 at 0.6769 0.5008 0.1514
O ×1 at 0.5775 0.6544 0.6613
O ×1 at 0.3355 0.3340 0.3282
O ×1 at 0.8418 0.5833 0.5812
F ×1 at 0.0244 0.9892 0.6826
F ×1 at 0.9400 0.9374 0.2569
F ×1 at 0.9301 0.2575 0.9324
F ×1 at 0.0319 0.6812 0.9932
F ×1 at 0.4895 0.9550 0.9563
Volume 173.0 Å³ per formula unit, formation energy -1.377 eV/atom